## Crystal structures (calculated, from a machine-learned potential, ±0.03 eV/atom)

### GdCl3O12
Space group P6_3/m (No. 176), 32 atoms in the conventional cell
Cell: a = 9.386 Å, c = 5.634 Å
Gd ×2 at 0.6667 0.3333 0.2500
Cl ×6 at 0.2989 0.3913 0.2500
O ×12 at 0.3531 0.4978 0.4563
O ×6 at 0.1277 0.2868 0.2500
O ×6 at 0.7007 0.0840 0.2500
Volume 214.9 Å³ per formula unit, formation energy −0.601 eV/atom

### GdClO2
Space group P2_1/m (No. 11), 8 atoms in the conventional cell
Cell: a = 5.207 Å, b = 3.851 Å, c = 6.918 Å, β = 110.78 °
Gd ×2 at 0.6377 0.2500 0.3151
Cl ×2 at 0.7868 0.7500 0.0701
O ×2 at 0.8895 0.7500 0.5356
O ×2 at 0.4140 0.7500 0.3548
Volume 64.9 Å³ per formula unit, formation energy −1.970 eV/atom

* * *

## Crystal structure (±0.7 kcal/mol per atom)

GdSeClO3
Space group Pnma (No. 62), 24 atoms in the conventional cell
Cell: a = 7.213 Å, b = 7.007 Å, c = 8.875 Å
Gd ×4 at 0.1089 0.7500 0.4611; neighbours 5 O at 2.24–2.40 Å, 2 Cl at 2.74 Å
Se ×4 at 0.2910 0.2500 0.3683; neighbours 3 O at 1.66–1.71 Å
Cl ×4 at 0.5519 0.2500 0.6812; neighbours 2 Gd at 2.74 Å
O ×8 at 0.6454 0.4253 0.0674; neighbours 1 Se at 1.71 Å, 2 Gd at 2.30–2.40 Å
O ×4 at 0.7467 0.2500 0.3157; neighbours 1 Se at 1.66 Å, 1 Gd at 2.24 Å
Volume 112.1 Å³ per formula unit, formation energy -313 kcal/mol